Relaxed crystal structures (calculated, ±0.07 eV per atom)

DyFe5Bi4O15
Space group P1 (No. 1), 50 atoms in the conventional cell
Cell: a = 5.535 Å, b = 5.583 Å, c = 19.945 Å, α = 97.27 °, β = 97.96 °, γ = 90.08 °
Dy ×1 at 0.5498 0.0035 0.0911; neighbours 7 O at 2.28–3.15 Å
Dy ×1 at 0.9489 0.4064 0.8912; neighbours 7 O at 2.29–3.14 Å
Fe ×1 at 0.9028 0.9080 0.8039; neighbours 6 O at 1.96–2.07 Å
Fe ×1 at 0.3019 0.3034 0.6017; neighbours 6 O at 1.94–2.10 Å
Fe ×1 at 0.6987 0.7058 0.4001; neighbours 6 O at 1.94–2.09 Å
Fe ×1 at 0.1004 0.1108 0.1991; neighbours 6 O at 1.94–2.10 Å
Fe ×1 at 0.5025 0.5103 0.0021; neighbours 6 O at 1.95–2.08 Å
Fe ×1 at 0.0021 0.0052 0.0007; neighbours 6 O at 1.92–2.14 Å
Fe ×1 at 0.3999 0.3975 0.8029; neighbours 6 O at 1.94–2.14 Å
Fe ×1 at 0.7992 0.8024 0.6018; neighbours 6 O at 1.94–2.10 Å
Fe ×1 at 0.1996 0.2044 0.4004; neighbours 6 O at 1.94–2.10 Å
Fe ×1 at 0.6010 0.6108 0.1991; neighbours 6 O at 1.93–2.14 Å
Bi ×1 at 0.4463 0.8983 0.8907; neighbours 6 O at 2.28–2.44 Å
Bi ×1 at 0.8497 0.2889 0.6918; neighbours 6 O at 2.25–2.51 Å
Bi ×1 at 0.2452 0.6903 0.4904; neighbours 6 O at 2.25–2.51 Å
Bi ×1 at 0.6481 0.0978 0.2900; neighbours 6 O at 2.24–2.48 Å
Bi ×1 at 0.0446 0.5046 0.0889; neighbours 6 O at 2.27–2.47 Å
Bi ×1 at 0.3434 0.7908 0.6912; neighbours 6 O at 2.25–2.51 Å
Bi ×1 at 0.7431 0.1903 0.4908; neighbours 6 O at 2.24–2.53 Å
Bi ×1 at 0.1434 0.5940 0.2902; neighbours 6 O at 2.26–2.51 Å
O ×1 at 0.4045 0.9373 0.1895; neighbours 2 Fe at 1.96–2.14 Å, 1 Dy at 2.29 Å, 1 Bi at 2.33 Å
O ×1 at 0.8140 0.3370 0.9910; neighbours 2 Fe at 2.00–2.14 Å, 1 Bi at 2.27 Å, 1 Dy at 2.30 Å
O ×1 at 0.1986 0.7145 0.7978; neighbours 2 Fe at 1.97–2.10 Å, 2 Bi at 2.28–2.46 Å, 1 Dy at 3.14 Å
O ×1 at 0.5936 0.1143 0.5966; neighbours 2 Fe at 1.94–2.09 Å, 2 Bi at 2.31–2.45 Å
O ×1 at 0.9915 0.5169 0.3953; neighbours 2 Fe at 1.94–2.10 Å, 2 Bi at 2.30–2.45 Å
O ×1 at 0.9537 0.1094 0.1033; neighbours 2 Fe at 1.97–2.11 Å, 1 Dy at 2.28 Å, 1 Bi at 2.32 Å
O ×1 at 0.3576 0.4955 0.9067; neighbours 2 Fe at 1.95–2.12 Å, 1 Dy at 2.29 Å, 1 Bi at 2.37 Å
O ×1 at 0.7839 0.8986 0.7062; neighbours 2 Fe at 1.96–2.10 Å, 2 Bi at 2.27–2.48 Å
O ×1 at 0.1848 0.3027 0.5043; neighbours 2 Fe at 1.96–2.09 Å, 2 Bi at 2.25–2.49 Å
O ×1 at 0.5804 0.7107 0.3023; neighbours 2 Fe at 1.97–2.08 Å, 2 Bi at 2.24–2.48 Å
O ×1 at 0.8829 0.8699 0.2222; neighbours 2 Fe at 1.94–2.09 Å, 2 Bi at 2.28–2.51 Å, 1 Dy at 3.15 Å
O ×1 at 0.3028 0.2537 0.0314; neighbours 2 Fe at 2.00–2.14 Å, 1 Dy at 2.28 Å, 1 Bi at 2.32 Å
O ×1 at 0.6956 0.6529 0.8318; neighbours 2 Fe at 2.01–2.14 Å, 1 Bi at 2.28 Å, 1 Dy at 2.29 Å
O ×1 at 0.0787 0.0656 0.6240; neighbours 2 Fe at 1.95–2.09 Å, 2 Bi at 2.25–2.51 Å
O ×1 at 0.4768 0.4677 0.4222; neighbours 2 Fe at 1.94–2.09 Å, 2 Bi at 2.26–2.53 Å
O ×1 at 0.2199 0.2037 0.3029; neighbours 2 Fe at 1.96–2.08 Å, 2 Bi at 2.26–2.48 Å
O ×1 at 0.6272 0.5969 0.1034; neighbours 2 Fe at 1.93–2.04 Å, 1 Dy at 2.35 Å, 1 Bi at 2.42 Å
O ×1 at 0.0279 0.0006 0.9058; neighbours 2 Fe at 1.92–2.05 Å, 1 Dy at 2.35 Å, 1 Bi at 2.44 Å
O ×1 at 0.4210 0.4048 0.7062; neighbours 2 Fe at 1.95–2.10 Å, 2 Bi at 2.25–2.51 Å
O ×1 at 0.8177 0.8038 0.5042; neighbours 2 Fe at 1.96–2.09 Å, 2 Bi at 2.24–2.49 Å
O ×1 at 0.3000 0.4251 0.1950; neighbours 2 Fe at 1.95–2.09 Å, 2 Bi at 2.29–2.47 Å
O ×1 at 0.6995 0.8200 0.9944; neighbours 2 Fe at 1.95–2.08 Å, 1 Dy at 2.32 Å, 1 Bi at 2.42 Å
O ×1 at 0.0979 0.2139 0.7954; neighbours 2 Fe at 1.94–2.06 Å, 1 Dy at 2.33 Å, 1 Bi at 2.40 Å
O ×1 at 0.4998 0.6156 0.5963; neighbours 2 Fe at 1.94–2.08 Å, 2 Bi at 2.30–2.45 Å
O ×1 at 0.8996 0.0179 0.3953; neighbours 2 Fe at 1.94–2.09 Å, 2 Bi at 2.30–2.44 Å
O ×1 at 0.8409 0.3689 0.2231; neighbours 2 Fe at 1.95–2.10 Å, 2 Bi at 2.26–2.47 Å
O ×1 at 0.2359 0.7582 0.0243; neighbours 2 Fe at 1.95–2.08 Å, 1 Dy at 2.36 Å, 1 Bi at 2.37 Å
O ×1 at 0.6374 0.1561 0.8256; neighbours 2 Fe at 1.94–2.07 Å, 1 Dy at 2.36 Å, 1 Bi at 2.39 Å
O ×1 at 0.0433 0.5647 0.6238; neighbours 2 Fe at 1.94–2.09 Å, 2 Bi at 2.26–2.51 Å
O ×1 at 0.4427 0.9670 0.4229; neighbours 2 Fe at 1.94–2.09 Å, 2 Bi at 2.26–2.51 Å
Volume 302.7 Å³ per formula unit, formation energy -42.75 eV per formula unit

---

LaRuSi
Space group P4/nmm (No. 129), 6 atoms in the conventional cell, origin choice 2
Cell: a = 4.236 Å, c = 7.040 Å
La ×2 at 0.2500 0.2500 0.3198; neighbours 4 Ru at 3.09 Å, 6 Si at 3.18–3.61 Å, 8 La at 3.93–4.24 Å
Si ×2 at 0.2500 0.2500 0.8329; neighbours 4 Ru at 2.42 Å, 6 La at 3.18–3.61 Å
Ru ×2 at 0.2500 0.7500 0.0000; neighbours 4 Si at 2.42 Å, 4 Ru at 3.00 Å, 4 La at 3.09 Å
Volume 63.2 Å³ per formula unit, formation energy -2.29 eV per formula unit
Same arrangement of atoms: CeRuSi, SmFeP, NdCoP

---

Pu3Sn
Space group Pm-3m (No. 221), 4 atoms in the conventional cell
Cell: a = 4.700 Å
Pu ×3 at 0.0000 0.5000 0.0000; neighbours 4 Sn at 3.32 Å, 8 Pu at 3.32 Å
Sn ×1 at 0.5000 0.5000 0.5000; neighbours 12 Pu at 3.32 Å
Volume 103.8 Å³ per formula unit, formation energy -1.95 eV per formula unit
Same arrangement of atoms: Rb3Re, KSr3, AuHg3, YbAc3

---

TbCu2In
Space group Fm-3m (No. 225), 16 atoms in the conventional cell
Cell: a = 6.576 Å
Tb ×4 at 0.0000 0.5000 0.0000; neighbours 8 Cu at 2.85 Å, 6 In at 3.29 Å, 12 Tb at 4.65 Å
In ×4 at 0.0000 0.0000 0.0000; neighbours 8 Cu at 2.85 Å, 6 Tb at 3.29 Å
Cu ×8 at 0.7500 0.2500 0.7500; neighbours 4 In at 2.85 Å, 4 Tb at 2.85 Å, 6 Cu at 3.29 Å
Volume 71.1 Å³ per formula unit, formation energy -1.64 eV per formula unit
Same arrangement of atoms: LaPmIr2, DyScRu2, PaRh2Zn, DyRh2Tl

---

YPtGe
Space group P-6m2 (No. 187), 3 atoms in the conventional cell
Cell: a = 4.347 Å, c = 3.533 Å
Y ×1 at 0.3333 0.6667 0.5000; neighbours 6 Ge at 3.07 Å, 6 Pt at 3.07 Å, 8 Y at 3.53–4.35 Å
Ge ×1 at 0.0000 0.0000 0.0000; neighbours 3 Pt at 2.51 Å, 6 Y at 3.07 Å
Pt ×1 at 0.6667 0.3333 0.0000; neighbours 3 Ge at 2.51 Å, 6 Y at 3.07 Å
Volume 57.8 Å³ per formula unit, formation energy -3.44 eV per formula unit
Same arrangement of atoms: LaMnIn, LuCuGe, YbAuSi, HoAlGa

---

Fe5O2F8
Space group P2_1/c (No. 14), 30 atoms in the conventional cell
Cell: a = 4.673 Å, b = 4.669 Å, c = 16.431 Å, β = 105.73 °
Fe ×2 at 0.0000 0.0000 0.0000; neighbours 2 O at 2.01 Å, 4 F at 2.02–2.28 Å
Fe ×4 at 0.1865 0.0044 0.1921; neighbours 1 O at 1.80 Å, 5 F at 1.98–2.08 Å
Fe ×4 at 0.3693 0.9647 0.3990; neighbours 1 O at 1.92 Å, 5 F at 2.06–2.16 Å
O ×4 at 0.0733 0.8237 0.8959; neighbours 3 Fe at 1.80–2.01 Å
F ×4 at 0.3296 0.7767 0.1092; neighbours 3 Fe at 1.98–2.28 Å
F ×4 at 0.4817 0.7872 0.2903; neighbours 3 Fe at 2.00–2.16 Å
F ×4 at 0.6939 0.8047 0.5001; neighbours 3 Fe at 2.02–2.07 Å
F ×4 at 0.9138 0.8141 0.7080; neighbours 3 Fe at 2.01–2.16 Å
Volume 172.5 Å³ per formula unit, formation energy -34.06 eV per formula unit

Relaxed crystal structures (±5 kJ/mol per atom)

### DyCBi2
Space group P1 (No. 1), 32 atoms in the conventional cell
Cell: a = 7.633 Å, b = 9.973 Å, c = 10.370 Å, α = 98.33 °, β = 91.72 °, γ = 91.89 °
Dy ×1 at 0.6871 0.8383 0.8451
Dy ×1 at 0.2874 0.1904 0.3037
Dy ×1 at 0.7616 0.1808 0.3628
Dy ×1 at 0.1836 0.7322 0.1080
Dy ×1 at 0.1914 0.7474 0.5589
Dy ×1 at 0.6654 0.3513 0.7173
Dy ×1 at 0.1674 0.3122 0.8855
Dy ×1 at 0.6916 0.6503 0.1920
Bi ×1 at 0.0035 0.9083 0.3433
Bi ×1 at 0.8918 0.0534 0.6846
Bi ×1 at 0.3593 0.4535 0.1511
Bi ×1 at 0.9040 0.5772 0.9197
Bi ×1 at 0.4195 0.5846 0.8498
Bi ×1 at 0.7936 0.3473 0.0671
Bi ×1 at 0.3544 0.1501 0.6073
Bi ×1 at 0.5560 0.8622 0.4673
Bi ×1 at 0.9824 0.0589 0.0633
Bi ×1 at 0.1975 0.8676 0.8532
Bi ×1 at 0.5094 0.1398 0.9452
Bi ×1 at 0.0660 0.3636 0.5929
Bi ×1 at 0.5221 0.9312 0.1764
Bi ×1 at 0.0260 0.5284 0.3183
Bi ×1 at 0.4505 0.4947 0.4542
Bi ×1 at 0.8155 0.6195 0.6078
C ×1 at 0.9501 0.8234 0.7023
C ×1 at 0.0234 0.3132 0.3688
C ×1 at 0.6856 0.6429 0.4110
C ×1 at 0.2093 0.9643 0.1880
C ×1 at 0.5481 0.2896 0.5016
C ×1 at 0.1127 0.0864 0.8585
C ×1 at 0.4224 0.7755 0.7185
C ×1 at 0.5615 0.1616 0.1766
Volume 97.5 Å³ per formula unit, formation energy 93 kJ/mol

### Li2VOF4
Space group Pna2_1 (No. 33), 32 atoms in the conventional cell
Cell: a = 6.872 Å, b = 9.584 Å, c = 5.263 Å
Li ×4 at 0.5234 0.7224 0.1691
Li ×4 at 0.3507 0.5770 0.7623
V ×4 at 0.3145 0.9488 0.7519
O ×4 at 0.2983 0.3995 0.0009
F ×4 at 0.4295 0.0166 0.1179
F ×4 at 0.4055 0.7692 0.8533
F ×4 at 0.4018 0.4419 0.4899
F ×4 at 0.2333 0.6470 0.2314
Volume 86.7 Å³ per formula unit, formation energy −2313 kJ/mol

### HfZrHg2
Space group I4/mmm (No. 139), 8 atoms in the conventional cell
Cell: a = 4.420 Å, c = 8.342 Å
Hf ×2 at 0.5000 0.5000 0.5000
Zr ×2 at 0.5000 0.5000 0.0000
Hg ×4 at 0.5000 0.0000 0.7500
Volume 81.5 Å³ per formula unit, formation energy −113 kJ/mol

### H8N2Se2O5
Space group P2_12_12_1 (No. 19), 68 atoms in the conventional cell
Cell: a = 7.037 Å, b = 7.466 Å, c = 12.871 Å
H ×4 at 0.5964 0.1113 0.4485
H ×4 at 0.5719 0.1419 0.5779
H ×4 at 0.5019 0.2989 0.4957
H ×4 at 0.3772 0.1036 0.5052
H ×4 at 0.1618 0.8028 0.7546
H ×4 at 0.1208 0.0184 0.7853
H ×4 at 0.1012 0.9467 0.6593
H ×4 at 0.9404 0.8874 0.7485
Se ×4 at 0.6641 0.7120 0.5369
Se ×4 at 0.4359 0.5149 0.7120
N ×4 at 0.5097 0.1627 0.5057
N ×4 at 0.0814 0.9144 0.7367
O ×4 at 0.8407 0.6816 0.6191
O ×4 at 0.6444 0.5138 0.4777
O ×4 at 0.4571 0.7067 0.6225
O ×4 at 0.3101 0.6206 0.8026
O ×4 at 0.2819 0.3884 0.6497
Volume 169.0 Å³ per formula unit, formation energy −1159 kJ/mol

### BaSrEuNbO6
Space group F-43m (No. 216), 40 atoms in the conventional cell
Cell: a = 8.443 Å
Ba ×4 at 0.5000 0.0000 0.0000
Sr ×4 at 0.0000 0.0000 0.0000
Eu ×4 at 0.2500 0.2500 0.7500
Nb ×4 at 0.2500 0.7500 0.7500
O ×24 at 0.0157 0.7500 0.7500
Volume 150.5 Å³ per formula unit, formation energy −3123 kJ/mol
Same arrangement of atoms: NaSrLaWO6, NaSmMnWO6, KPrEuSbO6, KSmTiSnO6

### Eu3Tm
Space group P6_3/mmc (No. 194), 8 atoms in the conventional cell
Cell: a = 7.779 Å, c = 6.261 Å
Eu ×6 at 0.3404 0.1702 0.7500
Tm ×2 at 0.6667 0.3333 0.2500
Volume 164.1 Å³ per formula unit, formation energy 50 kJ/mol
Same arrangement of atoms: GdEr3, Re3Rh, DyHo3, Pm3Nd

### Na7MgIn3Si3S3O24
Space group P1 (No. 1), 123 atoms in the conventional cell
Cell: a = 8.969 Å, b = 9.030 Å, c = 21.947 Å, α = 89.51 °, β = 89.32 °, γ = 60.33 °
Na: neighbours 6 to 9 O at 2.27–3.05 Å
Mg: neighbours 5 to 6 O at 1.93–2.50 Å
In: neighbours 6 O at 1.99–2.46 Å
Si: neighbours 4 O at 1.59–1.67 Å
S: neighbours 4 O at 1.45–1.49 Å
O: neighbours 0 to 1 S at 1.45–1.49 Å, 0 to 1 Mg at 1.93–2.50 Å, 0 to 4 Na at 2.27–3.05 Å, 0 to 1 Si at 1.59–1.67 Å, 0 to 1 In at 1.99–2.46 Å
Volume 514.8 Å³ per formula unit, formation energy −8931 kJ/mol

### Na10Sc4Si7Ge4S5O48
Space group P1 (No. 1), 234 atoms in the conventional cell
Cell: a = 8.868 Å, b = 14.962 Å, c = 21.976 Å, α = 95.64 °, β = 90.52 °, γ = 91.77 °
Na: neighbours 5 to 9 O at 2.20–3.05 Å
Sc: neighbours 6 to 7 O at 1.95–2.81 Å
Si: neighbours 4 O at 1.57–1.74 Å
Ge: neighbours 4 to 6 O at 1.70–2.09 Å
S: neighbours 4 O at 1.42–1.55 Å
O: neighbours 0 to 1 S at 1.42–1.55 Å, 0 to 1 Sc at 1.95–2.81 Å, 0 to 3 Na at 2.20–3.05 Å, 0 to 1 Si at 1.57–1.74 Å, 0 to 1 Ge at 1.70–2.09 Å
Volume 966.7 Å³ per formula unit, formation energy −18676 kJ/mol

Relaxed crystal structure (±3 kJ/mol per atom)

### DyBr3O6
Space group P2/c (No. 13), 20 atoms in the conventional cell
Cell: a = 5.080 Å, b = 6.328 Å, c = 11.434 Å, β = 95.99 °
Dy ×2; neighbours 6 O at 2.24–2.27 Å
Br ×2; neighbours 2 O at 1.73 Å
Br ×4; neighbours 2 O at 1.71–1.72 Å
O ×4; neighbours 1 Br at 1.73 Å, 1 Dy at 2.27 Å
O ×4; neighbours 1 Br at 1.71 Å, 1 Dy at 2.24 Å
O ×4; neighbours 1 Br at 1.72 Å, 1 Dy at 2.27 Å
Volume 182.8 Å³ per formula unit, formation energy -715 kJ/mol

Dy–Br compounds (±0.03 eV per atom of the compound)

DyBr2: Br per Dy 2.00; formation energy per Dy -5.85 eV; formation energy per Br -2.92 eV. DyBr3: Br per Dy 3.00; formation energy per Dy -8.15 eV; formation energy per Br -2.72 eV.

Mixtures of solids and their lowest-energy products at 0 K

DyBr3 + AlBr3: no products of lower energy found
NiBr2 + HgBr2: no products of lower energy found
Y2Se3 + 3 Ba = 2 Y + 3 BaSe   −78 ± 7 kcal/mol
ZnSe + EuSe: no products of lower energy found
CeI3 + PrI3: no products of lower energy found
Co2S3 + Ac2S3: no products of lower energy found

Median bond lengths in relaxed crystals

| bond | neighbours | average length, median (Å) | average length, middle 80% (Å) | crystals | example |
| --- | --- | --- | --- | --- | --- |
| Dy–Br | 6 | 2.91 | 2.75–2.95 | 8 | Rb2LiDyBr6 |

Mixtures of solids and their lowest-energy products at 0 K

DyBr3 + SnBr2: no products of lower energy found
LaBr3 + Pm: no products of lower energy found
8 HgBr2 + 16 Ag = 10 AgBr + 2 Ag3Hg + 3 Hg2Br2   -2.54 ± 0.8 eV
SnI2 + 4 Ni = NiI2 + Ni3Sn   -0.49 ± 0.14 eV
PbSe2 + 2 Mn = Pb + 2 MnSe   -2.86 ± 0.19 eV
3 TcCl4 + 4 Nd = 3 Tc + 4 NdCl3   -30.92 ± 0.4 eV
InF3 + CrF3: no products of lower energy found
GaBr3 + Ce = Ga + CeBr3   -5.10 ± 0.1 eV
Rb2Te + Tl: no products of lower energy found
TcF4 + HF: no products of lower energy found

DyBr3 + W: no products of lower energy found
ZnTe + UTe3: no products of lower energy found
MoS2 + IrS2: no products of lower energy found
3 PdS + 2 Gd → 3 Pd + Gd2S3   -215 ± 6 kcal/mol
WO2 + Tl: no products of lower energy found
CoCl2 + Tc: no products of lower energy found
2 RhBr3 + 3 Pb → 2 Rh + 3 PbBr2   -94 ± 5 kcal/mol
LiBr + SnBr2: no products of lower energy found

Relaxed crystal structure (±0.03 eV per atom)

RbDyBr3
Space group Pnma (No. 62), 20 atoms in the conventional cell
Cell: a = 8.200 Å, b = 11.225 Å, c = 7.751 Å
Rb ×4 at 0.4235 0.2500 0.5261; neighbours 8 Br at 3.38–3.91 Å
Dy ×4 at 0.0000 0.0000 0.5000; neighbours 6 Br at 2.93–2.95 Å
Br ×8 at 0.1975 0.0520 0.8084; neighbours 2 Dy at 2.95 Å, 3 Rb at 3.41–3.91 Å
Br ×4 at 0.5266 0.2500 0.1039; neighbours 2 Dy at 2.93 Å, 2 Rb at 3.38–3.41 Å
Volume 178.3 Å³ per formula unit, formation energy −9.95 eV per formula unit

Mixtures of solids and their lowest-energy products at 0 K

DyBr3 + AcBr3: no products of lower energy found
ZnCl2 + Tl: no products of lower energy found
CoF2 + Ca -> Co + CaF2   -560 ± 8 kJ/mol
P2S3 + 3 Eu -> 2 P + 3 EuS   -1333 ± 30 kJ/mol
Ho2S3 + K -> HoS + KHoS2   -124 ± 20 kJ/mol
HoF3 + Mn: no products of lower energy found
LiBr + WBr4: no products of lower energy found
HoF3 + TbF3: no products of lower energy found
Au2O3 + 3 Cd -> 2 Au + 3 CdO   -740 ± 15 kJ/mol
NdCl3 + 3 K -> Nd + 3 KCl   -273 ± 13 kJ/mol